# Crystal structures (computed, machine-learned potential, ±3 kJ/mol per atom)

### NiS2
Space group P2/m (No. 10), 3 atoms in the conventional cell
Cell: a = 3.970 Å, b = 3.264 Å, c = 4.237 Å, β = 101.70 °
Ni ×1 at 0.5000 0.0000 0.5000; neighbours 4 S at 2.20 Å
S ×2 at 0.3264 0.5000 0.7776; neighbours 1 S at 2.10 Å, 2 Ni at 2.20 Å
Volume 53.8 Å³ per formula unit, formation energy -77 kJ/mol

### Ni3S4
Space group Fd-3m (No. 227), 56 atoms in the conventional cell, origin choice 2
Cell: a = 9.431 Å
Ni ×16 at 0.0000 0.0000 0.0000; neighbours 6 S at 2.28 Å
Ni ×8 at 0.8750 0.3750 0.8750; neighbours 4 S at 2.19 Å
S ×32 at 0.4912 0.2588 0.9912; neighbours 4 Ni at 2.19–2.28 Å
Volume 104.8 Å³ per formula unit, formation energy -322 kJ/mol

### Ni2S
Space group Imm2 (No. 44), 6 atoms in the conventional cell
Cell: a = 3.251 Å, b = 6.370 Å, c = 3.730 Å
Ni ×4 at 0.5000 0.2986 0.4072; neighbours 3 S at 2.17–2.23 Å
S ×2 at 0.0000 0.5000 0.1855; neighbours 6 Ni at 2.17–2.23 Å
Volume 38.6 Å³ per formula unit, formation energy -74 kJ/mol

### NiS2
Space group P6_3/mmc (No. 194), 6 atoms in the conventional cell
Cell: a = 3.511 Å, c = 9.667 Å
Ni ×2 at 0.6667 0.3333 0.7500; neighbours 6 S at 2.30 Å
S ×4 at 0.3333 0.6667 0.6385; neighbours 1 S at 2.16 Å, 3 Ni at 2.30 Å
Volume 51.6 Å³ per formula unit, formation energy -36 kJ/mol

### Ni9S8
Space group I-42d (No. 122), 136 atoms in the conventional cell
Cell: a = 9.358 Å, c = 22.216 Å
Ni ×16 at 0.7128 0.0027 0.2509; neighbours 4 S at 2.24–2.29 Å
Ni ×8 at 0.0000 0.0000 0.2500; neighbours 4 S at 2.21 Å
Ni ×8 at 0.0036 0.7500 0.1250; neighbours 4 S at 2.19–2.28 Å
Ni ×8 at 0.0000 0.5000 0.3833; neighbours 4 S at 2.24–2.27 Å
Ni ×16 at 0.3777 0.8786 0.3418; neighbours 5 S at 2.25–2.40 Å
Ni ×16 at 0.8794 0.6215 0.2108; neighbours 5 S at 2.26–2.39 Å
S ×16 at 0.8607 0.8654 0.1923; neighbours 6 Ni at 2.22–2.37 Å
S ×16 at 0.8646 0.1374 0.3072; neighbours 5 Ni at 2.21–2.40 Å
S ×16 at 0.6202 0.8789 0.3281; neighbours 4 Ni at 2.24–2.29 Å
S ×16 at 0.8806 0.6284 0.3124; neighbours 5 Ni at 2.19–2.39 Å
Volume 243.2 Å³ per formula unit, formation energy -653 kJ/mol

### Ni3S2
Space group R3m (No. 160), 15 atoms in the conventional cell
Cell: a = 3.401 Å, c = 20.774 Å
Ni ×3 at 0.0000 0.0000 0.1050; neighbours 3 S at 2.28 Å
Ni ×3 at 0.6667 0.3333 0.3242; neighbours 4 S at 2.16–2.31 Å
Ni ×3 at 0.3333 0.6667 0.1762; neighbours 4 S at 2.17–2.64 Å
S ×3 at 0.3333 0.6667 0.0493; neighbours 7 Ni at 2.28–2.64 Å
S ×3 at 0.6667 0.3333 0.2204; neighbours 4 Ni at 2.16 Å
Volume 69.4 Å³ per formula unit, formation energy -129 kJ/mol

### NiS2
Space group Fm-3m (No. 225), 12 atoms in the conventional cell
Cell: a = 5.695 Å
Ni ×4 at 0.5000 0.0000 0.0000; neighbours 8 S at 2.47 Å
S ×8 at 0.7500 0.2500 0.2500; neighbours 4 Ni at 2.47 Å
Volume 46.2 Å³ per formula unit, formation energy 42 kJ/mol

### NiS2
Space group P2_1/c (No. 14), 6 atoms in the conventional cell
Cell: a = 3.872 Å, b = 5.240 Å, c = 5.326 Å, β = 114.17 °
Ni ×2 at 0.0000 0.0000 0.0000; neighbours 4 S at 2.19 Å
S ×4 at 0.1633 0.8856 0.6683; neighbours 1 S at 2.10 Å, 2 Ni at 2.19 Å
Volume 49.3 Å³ per formula unit, formation energy -107 kJ/mol